Crystal structures (computed, ±0.05 eV/atom)

### Na2Ti2Si4O13
Space group C2/c (No. 15), 84 atoms in the conventional cell
Cell: a = 24.264 Å, b = 8.654 Å, c = 5.191 Å, β = 99.89 °
Na ×8 at 0.8483 0.1969 0.7055; neighbours 8 O at 2.30–2.85 Å
Ti ×8 at 0.6495 0.0911 0.7802; neighbours 6 O at 1.77–2.17 Å
Si ×8 at 0.7676 0.0921 0.2235; neighbours 4 O at 1.59–1.65 Å
Si ×8 at 0.9344 0.1013 0.2109; neighbours 4 O at 1.59–1.64 Å
O ×4 at 0.0000 0.1388 0.2500; neighbours 2 Si at 1.60 Å
O ×8 at 0.9194 0.0316 0.4833; neighbours 2 Si at 1.63 Å, 2 Na at 2.65–2.85 Å
O ×8 at 0.7931 0.9873 0.4820; neighbours 2 Si at 1.64 Å, 2 Na at 2.43–2.66 Å
O ×8 at 0.6160 0.0703 0.4508; neighbours 2 Ti at 1.77–1.91 Å, 1 Na at 2.39 Å
O ×8 at 0.7072 0.2390 0.7178; neighbours 1 Si at 1.59 Å, 1 Ti at 1.96 Å, 1 Na at 2.44 Å
O ×8 at 0.7002 0.0812 0.1665; neighbours 1 Si at 1.61 Å, 2 Ti at 2.08–2.17 Å, 1 Na at 2.41 Å
O ×8 at 0.6041 0.2537 0.8800; neighbours 1 Si at 1.59 Å, 1 Ti at 1.91 Å, 1 Na at 2.30 Å
Volume 268.4 Å³ per formula unit, formation energy -3.079 eV/atom

### BaMgSb4O8
Space group P-1 (No. 2), 14 atoms in the conventional cell
Cell: a = 5.074 Å, b = 6.900 Å, c = 7.238 Å, α = 73.16 °, β = 89.68 °, γ = 69.23 °
Ba ×1 at 0.0000 0.0000 0.0000; neighbours 10 O at 2.77–2.92 Å
Mg ×1 at 0.0000 0.0000 0.5000; neighbours 6 O at 2.10–2.18 Å
Sb ×2 at 0.6410 0.6996 0.3513; neighbours 3 O at 1.90–2.06 Å
Sb ×2 at 0.3518 0.3010 0.1839; neighbours 3 O at 1.90–2.01 Å
O ×2 at 0.7427 0.2360 0.2456; neighbours 1 Sb at 1.90 Å, 1 Mg at 2.13 Å, 1 Ba at 2.77 Å
O ×2 at 0.3406 0.0053 0.3167; neighbours 2 Sb at 2.01–2.06 Å, 1 Mg at 2.18 Å, 1 Ba at 2.90 Å
O ×2 at 0.9672 0.7679 0.3759; neighbours 1 Sb at 1.90 Å, 1 Mg at 2.10 Å, 1 Ba at 2.77 Å
O ×2 at 0.6103 0.7676 0.0643; neighbours 2 Sb at 1.98 Å, 2 Ba at 2.90 Å
Volume 225.4 Å³ per formula unit, formation energy -1.927 eV/atom

### Na4FeO5
Space group P-1 (No. 2), 20 atoms in the conventional cell
Cell: a = 5.509 Å, b = 5.717 Å, c = 8.264 Å, α = 69.88 °, β = 71.35 °, γ = 79.37 °
Na ×2 at 0.5774 0.5204 0.2947; neighbours 6 O at 2.22–2.69 Å
Na ×1 at 0.0000 0.5000 0.5000; neighbours 6 O at 2.22–2.88 Å
Na ×1 at 0.5000 0.0000 0.0000; neighbours 6 O at 2.22–2.45 Å
Na ×2 at 0.1853 0.4958 0.0939; neighbours 6 O at 2.27–2.76 Å
Na ×2 at 0.6938 0.0002 0.5940; neighbours 6 O at 2.31–2.46 Å
Fe ×2 at 0.0899 0.0313 0.8014; neighbours 6 O at 1.80–2.06 Å
O ×2 at 0.8757 0.8147 0.0421; neighbours 2 Fe at 1.87–2.06 Å, 4 Na at 2.22–2.52 Å
O ×2 at 0.8027 0.2165 0.7575; neighbours 1 Fe at 1.80 Å, 5 Na at 2.27–2.41 Å
O ×2 at 0.2974 0.2243 0.6030; neighbours 1 Fe at 1.80 Å, 5 Na at 2.22–2.69 Å
O ×2 at 0.9241 0.2032 0.3030; neighbours 1 Fe at 1.85 Å, 5 Na at 2.27–2.88 Å
O ×2 at 0.6256 0.2183 0.1653; neighbours 1 Fe at 1.94 Å, 5 Na at 2.26–2.76 Å
Volume 115.4 Å³ per formula unit, formation energy -1.439 eV/atom

### Ca3Tl
Space group P6_3/mmc (No. 194), 8 atoms in the conventional cell
Cell: a = 7.307 Å, c = 5.593 Å
Ca ×6 at 0.1752 0.3504 0.2500; neighbours 4 Tl at 3.44–3.66 Å, 8 Ca at 3.47–3.84 Å
Tl ×2 at 0.3333 0.6667 0.7500; neighbours 12 Ca at 3.44–3.66 Å
Volume 129.3 Å³ per formula unit, formation energy -0.254 eV/atom

### CaSn2O4
Space group Cmc2_1 (No. 36), 28 atoms in the conventional cell
Cell: a = 3.168 Å, b = 11.602 Å, c = 10.393 Å
Ca ×4 at 0.5000 0.3878 0.2391; neighbours 7 O at 2.37–2.61 Å
Sn ×4 at 0.0000 0.3605 0.9278; neighbours 6 O at 2.03–2.15 Å
Sn ×4 at 0.5000 0.1318 0.0772; neighbours 6 O at 2.25–2.79 Å
O ×4 at 0.5000 0.2325 0.6069; neighbours 3 Sn at 2.15–2.25 Å, 2 Ca at 2.52 Å
O ×4 at 0.0000 0.2509 0.3669; neighbours 3 Sn at 2.14–2.57 Å, 2 Ca at 2.61 Å
O ×4 at 0.0000 0.4627 0.7687; neighbours 2 Sn at 2.03–2.27 Å, 2 Ca at 2.37 Å
O ×4 at 0.5000 0.4422 0.0138; neighbours 4 Sn at 2.05–2.79 Å, 1 Ca at 2.43 Å
Volume 95.5 Å³ per formula unit, formation energy -2.057 eV/atom

### K2PtN4Cl2O8
Space group P2_1/c (No. 14), 34 atoms in the conventional cell
Cell: a = 7.171 Å, b = 9.116 Å, c = 9.287 Å, β = 118.37 °
K ×4 at 0.3265 0.4554 0.1604; neighbours 8 O at 2.73–3.12 Å, 3 Cl at 3.35–3.42 Å
Pt ×2 at 0.0000 0.0000 0.0000; neighbours 4 N at 2.07 Å, 2 Cl at 2.32 Å
N ×4 at 0.8844 0.5381 0.2523; neighbours 2 O at 1.22 Å, 1 Pt at 2.07 Å
N ×4 at 0.1503 0.7006 0.5361; neighbours 2 O at 1.22 Å, 1 Pt at 2.07 Å
Cl ×4 at 0.2907 0.3821 0.5073; neighbours 1 Pt at 2.32 Å, 3 K at 3.35–3.42 Å
O ×4 at 0.9897 0.0783 0.2936; neighbours 1 N at 1.22 Å, 2 K at 2.74–3.12 Å
O ×4 at 0.6954 0.5232 0.1569; neighbours 1 N at 1.22 Å, 2 K at 2.73–2.88 Å
O ×4 at 0.0526 0.8001 0.4417; neighbours 1 N at 1.22 Å, 2 K at 2.80–3.03 Å
O ×4 at 0.6694 0.2820 0.3519; neighbours 1 N at 1.23 Å, 2 K at 2.75–2.98 Å
Volume 267.1 Å³ per formula unit, formation energy -0.716 eV/atom